# Relaxed crystal structures (computed, machine-learned potential, ±3 kJ/mol per atom)

### CN2O
Space group P1 (No. 1), 16 atoms in the conventional cell
Cell: a = 3.715 Å, b = 6.373 Å, c = 12.457 Å, α = 89.91 °, β = 89.85 °, γ = 80.21 °
C ×1 at 0.4118 0.0066 0.3480
C ×1 at 0.4179 0.5073 0.1517
C ×1 at 0.5787 0.9927 0.6518
C ×1 at 0.5916 0.4933 0.8483
N ×1 at 0.0609 0.4413 0.4705
N ×1 at 0.0685 0.9422 0.0298
N ×1 at 0.9315 0.5577 0.5298
N ×1 at 0.9389 0.0590 0.9708
N ×1 at 0.5524 0.1085 0.2807
N ×1 at 0.5573 0.6083 0.2192
N ×1 at 0.4379 0.8918 0.7195
N ×1 at 0.4524 0.3911 0.7812
O ×1 at 0.2783 0.9110 0.4131
O ×1 at 0.2856 0.4124 0.0863
O ×1 at 0.7121 0.0875 0.5864
O ×1 at 0.7238 0.5894 0.9131
Volume 72.7 Å³ per formula unit, formation energy 103 kJ/mol

---

### C2N2O5
Space group P2_1 (No. 4), 18 atoms in the conventional cell
Cell: a = 3.944 Å, b = 6.508 Å, c = 10.075 Å, β = 92.05 °
C ×2 at 0.7271 0.5067 0.4260
C ×2 at 0.2239 0.4929 0.0924
N ×2 at 0.0906 0.6031 0.6936
N ×2 at 0.4853 0.3978 0.8197
O ×2 at 0.5469 0.4089 0.4891
O ×2 at 0.0403 0.5947 0.0284
O ×2 at 0.9076 0.6046 0.3632
O ×2 at 0.4078 0.3913 0.1563
O ×2 at 0.7121 0.0008 0.2438
Volume 129.2 Å³ per formula unit, formation energy -333 kJ/mol

---

### CN4O2
Space group Fdd2 (No. 43), 112 atoms in the conventional cell
Cell: a = 17.581 Å, b = 23.324 Å, c = 4.183 Å
C ×16 at 0.9466 0.8789 0.9935
N ×16 at 0.9857 0.8553 0.7526
N ×16 at 0.9570 0.9331 0.0965
N ×16 at 0.8919 0.8489 0.1561
N ×16 at 0.8850 0.7911 0.0398
O ×16 at 0.9273 0.7566 0.1608
O ×16 at 0.8341 0.7835 0.8505
Volume 107.2 Å³ per formula unit, formation energy 813 kJ/mol

---

### CN6O
Space group Pnma (No. 62), 32 atoms in the conventional cell
Cell: a = 5.351 Å, b = 5.618 Å, c = 13.718 Å
C ×4 at 0.2633 0.2500 0.9957
N ×4 at 0.2694 0.2500 0.0980
N ×4 at 0.4881 0.2500 0.1308
N ×4 at 0.6725 0.2500 0.1695
N ×4 at 0.0111 0.2500 0.9687
N ×4 at 0.9816 0.2500 0.8783
N ×4 at 0.9288 0.2500 0.7991
O ×4 at 0.4414 0.2500 0.9414
Volume 103.1 Å³ per formula unit, formation energy 381 kJ/mol

---

### C5N4O3
Space group P2_1/c (No. 14), 48 atoms in the conventional cell
Cell: a = 6.001 Å, b = 7.267 Å, c = 15.193 Å, β = 98.27 °
C ×4 at 0.7440 0.3594 0.4294
C ×4 at 0.0538 0.2448 0.3676
C ×4 at 0.1603 0.1511 0.4479
C ×4 at 0.7748 0.2991 0.5815
C ×4 at 0.3376 0.1391 0.2903
N ×4 at 0.8582 0.3463 0.5161
N ×4 at 0.8748 0.3423 0.3603
N ×4 at 0.2574 0.0717 0.5075
N ×4 at 0.1588 0.2203 0.2941
O ×4 at 0.5449 0.3892 0.4121
O ×4 at 0.7211 0.2509 0.6477
O ×4 at 0.5007 0.0675 0.2777
Volume 163.9 Å³ per formula unit, formation energy -111 kJ/mol

---

### C2PNO4
Space group P-1 (No. 2), 32 atoms in the conventional cell
Cell: a = 6.711 Å, b = 7.275 Å, c = 8.223 Å, α = 90.11 °, β = 90.07 °, γ = 100.62 °
P ×2 at 0.3467 0.2473 0.4313
P ×2 at 0.1531 0.7521 0.9314
C ×2 at 0.2397 0.2655 0.9625
C ×2 at 0.2601 0.7345 0.4625
C ×2 at 0.2442 0.2613 0.7804
C ×2 at 0.2564 0.7379 0.2804
N ×2 at 0.2742 0.2607 0.6434
N ×2 at 0.2268 0.7383 0.1433
O ×2 at 0.3655 0.4378 0.3717
O ×2 at 0.1331 0.5616 0.8708
O ×2 at 0.2169 0.0787 0.3710
O ×2 at 0.2830 0.9205 0.8717
O ×2 at 0.5630 0.1906 0.4719
O ×2 at 0.9374 0.8095 0.9731
O ×2 at 0.3953 0.3139 0.0315
O ×2 at 0.1041 0.6868 0.5306
Volume 98.7 Å³ per formula unit, formation energy -729 kJ/mol